Relaxed crystal structures (computed, ±5 kJ/mol per atom)

### Gd3GaC
Space group Pm-3m (No. 221), 5 atoms in the conventional cell
Cell: a = 4.896 Å
Gd ×3 at 0.0000 0.5000 0.5000
Ga ×1 at 0.0000 0.0000 0.0000
C ×1 at 0.5000 0.5000 0.5000
Volume 117.3 Å³ per formula unit, formation energy -225 kJ/mol

---

### SnCN2I3
Space group P1 (No. 1), 28 atoms in the conventional cell
Cell: a = 10.392 Å, b = 10.409 Å, c = 11.184 Å, α = 63.61 °, β = 66.69 °, γ = 60.53 °
Sn ×1 at 0.0643 0.8927 0.8507
Sn ×1 at 0.7421 0.2751 0.1656
Sn ×1 at 0.3635 0.2468 0.9628
Sn ×1 at 0.8311 0.6480 0.4870
C ×1 at 0.8142 0.1339 0.9661
C ×1 at 0.0694 0.2857 0.9662
C ×1 at 0.4031 0.2837 0.3817
C ×1 at 0.7577 0.0905 0.4472
I ×1 at 0.6119 0.5762 0.1380
I ×1 at 0.1127 0.8944 0.5989
I ×1 at 0.5862 0.8579 0.3881
I ×1 at 0.2370 0.3085 0.6496
I ×1 at 0.0653 0.7336 0.3281
I ×1 at 0.2990 0.8837 0.8999
I ×1 at 0.4536 0.4820 0.8347
I ×1 at 0.8727 0.3738 0.4886
I ×1 at 0.7925 0.6307 0.7435
I ×1 at 0.5897 0.9965 0.9038
I ×1 at 0.2433 0.1883 0.2294
I ×1 at 0.9770 0.6613 0.0322
N ×1 at 0.1889 0.3038 0.8839
N ×1 at 0.9574 0.2673 0.0412
N ×1 at 0.5205 0.2661 0.3011
N ×1 at 0.2710 0.3001 0.4593
N ×1 at 0.7171 0.1742 0.0638
N ×1 at 0.8986 0.1004 0.8626
N ×1 at 0.6866 0.0387 0.5577
N ×1 at 0.8392 0.1407 0.3337
Volume 229.7 Å³ per formula unit, formation energy 108 kJ/mol

---

### LiCrP4O12
Space group P2_1 (No. 4), 36 atoms in the conventional cell
Cell: a = 7.107 Å, b = 8.200 Å, c = 7.322 Å, β = 91.67 °
Li ×2 at 0.0541 0.6902 0.7746
Cr ×2 at 0.6423 0.4983 0.7708
P ×2 at 0.9651 0.3030 0.5863
P ×2 at 0.6442 0.8659 0.5790
P ×2 at 0.1581 0.0793 0.8546
P ×2 at 0.5659 0.1122 0.8675
O ×2 at 0.1552 0.3522 0.4969
O ×2 at 0.4871 0.4190 0.5683
O ×2 at 0.0907 0.9196 0.7938
O ×2 at 0.1367 0.6847 0.5283
O ×2 at 0.5941 0.7145 0.6761
O ×2 at 0.0400 0.2276 0.7773
O ×2 at 0.8712 0.4601 0.6366
O ×2 at 0.6751 0.0037 0.7293
O ×2 at 0.3613 0.1200 0.7753
O ×2 at 0.6582 0.2750 0.8702
O ×2 at 0.1711 0.1079 0.0584
O ×2 at 0.4384 0.5305 0.9503
Volume 213.3 Å³ per formula unit, formation energy -4214 kJ/mol

---

### Sr3LaFe2Ta2O12
Space group P1 (No. 1), 20 atoms in the conventional cell
Cell: a = 5.614 Å, b = 5.621 Å, c = 7.938 Å, α = 90.03 °, β = 90.42 °, γ = 90.10 °
Sr ×1 at 0.4769 0.4932 0.2487
Sr ×1 at 0.9768 0.0037 0.2479
Sr ×1 at 0.5229 0.5037 0.7513
La ×1 at 0.0364 0.9958 0.7552
Ta ×1 at 0.5030 0.0017 0.4975
Ta ×1 at 0.9980 0.4985 0.0035
Fe ×1 at 0.0009 0.4993 0.5004
Fe ×1 at 0.5010 0.9997 0.0003
O ×1 at 0.4843 0.0595 0.7427
O ×1 at 0.0059 0.5574 0.2481
O ×1 at 0.5092 0.9372 0.2580
O ×1 at 0.9939 0.4293 0.7511
O ×1 at 0.2712 0.7343 0.5355
O ×1 at 0.2077 0.2224 0.0271
O ×1 at 0.7230 0.2724 0.4715
O ×1 at 0.7946 0.7805 0.9594
O ×1 at 0.7774 0.7823 0.5393
O ×1 at 0.7203 0.2930 0.0266
O ×1 at 0.2259 0.2217 0.4712
O ×1 at 0.2708 0.7144 0.9647
Volume 250.5 Å³ per formula unit, formation energy -5893 kJ/mol

---

### NaBiS2
Space group Pm (No. 6), 4 atoms in the conventional cell
Cell: a = 4.096 Å, b = 4.010 Å, c = 5.831 Å, β = 91.35 °
Na ×1 at 0.0015 0.0000 0.9986
Bi ×1 at 0.4693 0.5000 0.5440
S ×1 at 0.0279 0.0000 0.4912
S ×1 at 0.5013 0.5000 0.9662
Volume 95.8 Å³ per formula unit, formation energy -284 kJ/mol

---

### NaCaBO3
Space group Pc (No. 7), 48 atoms in the conventional cell
Cell: a = 10.166 Å, b = 3.496 Å, c = 18.912 Å, β = 121.90 °
Na ×2 at 0.1630 0.2061 0.9165
Na ×2 at 0.8428 0.1928 0.5835
Na ×2 at 0.0015 0.4152 0.2453
Na ×2 at 0.1333 0.2001 0.0947
Ca ×2 at 0.4894 0.5440 0.2478
Ca ×2 at 0.4394 0.2367 0.4033
Ca ×2 at 0.5639 0.2410 0.0991
Ca ×2 at 0.8711 0.2503 0.4012
B ×2 at 0.7111 0.3186 0.9580
B ×2 at 0.2901 0.3270 0.5377
B ×2 at 0.2244 0.8852 0.2575
B ×2 at 0.7698 0.8385 0.2475
O ×2 at 0.3506 0.0465 0.2587
O ×2 at 0.6546 0.0505 0.2480
O ×2 at 0.3593 0.4733 0.1107
O ×2 at 0.6380 0.4633 0.3870
O ×2 at 0.0791 0.8937 0.1892
O ×2 at 0.2552 0.7310 0.3334
O ×2 at 0.7486 0.7344 0.1715
O ×2 at 0.9022 0.7466 0.3225
O ×2 at 0.8636 0.2227 0.9911
O ×2 at 0.3838 0.2256 0.5069
O ×2 at 0.6313 0.2347 0.9972
O ×2 at 0.1339 0.2632 0.4916
Volume 71.3 Å³ per formula unit, formation energy -1666 kJ/mol

---

### Ba2PrRuO6
Space group C2/m (No. 12), 20 atoms in the conventional cell
Cell: a = 10.335 Å, b = 5.960 Å, c = 5.995 Å, β = 125.33 °
Ba ×4 at 0.7509 0.0000 0.2520
Pr ×2 at 0.5000 0.5000 0.0000
Ru ×2 at 0.5000 0.0000 0.5000
O ×8 at 0.5192 0.7687 0.2898
O ×4 at 0.7700 0.5000 0.2327
Volume 150.6 Å³ per formula unit, formation energy -2559 kJ/mol

---

### NaCrP2O7
Space group P2_1/c (No. 14), 44 atoms in the conventional cell
Cell: a = 7.269 Å, b = 7.779 Å, c = 9.456 Å, β = 111.82 °
Na ×4 at 0.2896 0.4773 0.7925
Cr ×4 at 0.7413 0.9932 0.2527
P ×4 at 0.3277 0.7114 0.5437
P ×4 at 0.9254 0.7537 0.5441
O ×4 at 0.1232 0.6526 0.5580
O ×4 at 0.4687 0.5849 0.6495
O ×4 at 0.8161 0.6323 0.6070
O ×4 at 0.9877 0.9177 0.6372
O ×4 at 0.3623 0.8967 0.5996
O ×4 at 0.8081 0.7840 0.3766
O ×4 at 0.3088 0.7034 0.3791
Volume 124.1 Å³ per formula unit, formation energy -2707 kJ/mol

* * *

Relaxed crystal structures (±0.7 kcal/mol per atom)

### CaZnGe2O6
Space group C2/c (No. 15), 40 atoms in the conventional cell
Cell: a = 10.118 Å, b = 8.942 Å, c = 5.413 Å, β = 105.18 °
Ca ×4 at 0.0000 0.6959 0.2500; neighbours 8 O at 2.35–2.66 Å
Zn ×4 at 0.0000 0.0908 0.2500; neighbours 6 O at 2.07–2.15 Å
Ge ×8 at 0.7845 0.4018 0.2266; neighbours 4 O at 1.71–1.80 Å
O ×8 at 0.8588 0.5290 0.4845; neighbours 2 Ge at 1.78–1.80 Å, 2 Ca at 2.61–2.66 Å
O ×8 at 0.8620 0.7629 0.8426; neighbours 1 Ge at 1.71 Å, 1 Zn at 2.07 Å, 1 Ca at 2.36 Å
O ×8 at 0.6088 0.4077 0.1348; neighbours 1 Ge at 1.72 Å, 2 Zn at 2.09–2.15 Å, 1 Ca at 2.35 Å
Volume 118.2 Å³ per formula unit, formation energy -536 kcal/mol

### MgBiVO6
Space group P-1 (No. 2), 18 atoms in the conventional cell
Cell: a = 5.487 Å, b = 5.641 Å, c = 7.778 Å, α = 77.93 °, β = 72.90 °, γ = 82.90 °
Mg ×2 at 0.2181 0.4594 0.3143; neighbours 6 O at 1.97–2.22 Å
V ×2 at 0.2299 0.2320 0.9374; neighbours 4 O at 1.64–1.83 Å
Bi ×2 at 0.7949 0.0492 0.3747; neighbours 6 O at 2.06–2.23 Å
O ×2 at 0.1309 0.1837 0.1871; neighbours 1 V at 1.83 Å, 1 Bi at 2.10 Å, 1 Mg at 2.18 Å
O ×2 at 0.6749 0.0441 0.1480; neighbours 1 V at 1.78 Å, 1 Bi at 2.06 Å
O ×2 at 0.9947 0.6505 0.1634; neighbours 1 V at 1.65 Å, 1 Mg at 2.01 Å
O ×2 at 0.4678 0.4096 0.8590; neighbours 1 V at 1.64 Å, 1 Mg at 1.97 Å
O ×2 at 0.4336 0.2367 0.4682; neighbours 1 Mg at 2.06 Å, 2 Bi at 2.11–2.13 Å
O ×2 at 0.0659 0.7599 0.4693; neighbours 2 Bi at 2.12–2.23 Å, 2 Mg at 2.20–2.22 Å
Volume 112.3 Å³ per formula unit, formation energy -386 kcal/mol

### NaLi2MnF6
Space group P1 (No. 1), 10 atoms in the conventional cell
Cell: a = 5.062 Å, b = 5.149 Å, c = 5.424 Å, α = 90.18 °, β = 115.69 °, γ = 117.68 °
Na ×1 at 0.0005 0.4974 0.5122; neighbours 6 F at 2.20–2.34 Å
Li ×1 at 0.5571 0.3077 0.8729; neighbours 4 F at 1.85–1.96 Å
Li ×1 at 0.5496 0.7490 0.3534; neighbours 4 F at 1.86–2.00 Å
Mn ×1 at 0.9887 0.9953 0.9868; neighbours 6 F at 1.85–2.09 Å
F ×1 at 0.4732 0.3912 0.1764; neighbours 2 Li at 1.86–1.96 Å, 1 Mn at 2.09 Å, 1 Na at 2.27 Å
F ×1 at 0.8242 0.0527 0.2140; neighbours 1 Mn at 1.85 Å, 1 Li at 1.96 Å, 1 Na at 2.34 Å
F ×1 at 0.5341 0.6065 0.6925; neighbours 2 Li at 1.85–2.00 Å, 1 Mn at 2.09 Å, 1 Na at 2.21 Å
F ×1 at 0.8060 0.2024 0.7594; neighbours 1 Mn at 1.86 Å, 1 Li at 1.89 Å, 1 Na at 2.20 Å
F ×1 at 0.1333 0.7558 0.1944; neighbours 1 Mn at 1.86 Å, 1 Li at 1.92 Å, 1 Na at 2.32 Å
F ×1 at 0.1333 0.9421 0.7379; neighbours 1 Mn at 1.86 Å, 1 Li at 1.89 Å, 1 Na at 2.24 Å
Volume 109.0 Å³ per formula unit, formation energy -691 kcal/mol

### KCaCl3
Space group Pnma (No. 62), 20 atoms in the conventional cell
Cell: a = 7.538 Å, b = 10.333 Å, c = 7.162 Å
K ×4 at 0.9276 0.2500 0.5241; neighbours 8 Cl at 3.09–3.64 Å
Ca ×4 at 0.5000 0.0000 0.5000; neighbours 6 Cl at 2.71 Å
Cl ×8 at 0.6988 0.0552 0.8062; neighbours 2 Ca at 2.72 Å, 3 K at 3.12–3.64 Å
Cl ×4 at 0.0326 0.2500 0.1076; neighbours 2 Ca at 2.71 Å, 2 K at 3.09–3.12 Å
Volume 139.5 Å³ per formula unit, formation energy -299 kcal/mol

### NCl
Space group P1 (No. 1), 2 atoms in the conventional cell
Cell: a = 3.788 Å, b = 3.818 Å, c = 3.843 Å, α = 102.75 °, β = 105.15 °, γ = 105.80 °
N ×1 at 0.0756 0.0785 0.0799; neighbours 1 Cl at 1.60 Å
Cl ×1 at 0.4243 0.4214 0.4200; neighbours 1 N at 1.60 Å
Volume 49.0 Å³ per formula unit, formation energy 74 kcal/mol

### Li4Mn3Cr2Fe3O16
Space group P1 (No. 1), 28 atoms in the conventional cell
Cell: a = 5.746 Å, b = 5.762 Å, c = 9.296 Å, α = 90.69 °, β = 90.40 °, γ = 119.70 °
Li ×1 at 0.6681 0.3423 0.1056; neighbours 4 O at 1.90–2.00 Å
Li ×1 at 0.9937 0.9886 0.0026; neighbours 4 O at 1.73–1.96 Å
Li ×1 at 0.9987 0.9925 0.5066; neighbours 4 O at 1.75–1.93 Å
Li ×1 at 0.3355 0.6742 0.6040; neighbours 4 O at 1.87–1.96 Å
Mn ×1 at 0.8249 0.6521 0.7857; neighbours 6 O at 1.87–2.04 Å
Mn ×1 at 0.1675 0.8297 0.2842; neighbours 6 O at 1.88–1.94 Å
Mn ×1 at 0.6602 0.8311 0.2849; neighbours 6 O at 1.88–1.94 Å
Cr ×1 at 0.6649 0.3281 0.5137; neighbours 6 O at 1.95–2.08 Å
Cr ×1 at 0.3239 0.6554 0.0097; neighbours 6 O at 1.79–2.06 Å
Fe ×1 at 0.3438 0.1662 0.7852; neighbours 6 O at 1.92–2.08 Å
Fe ×1 at 0.8209 0.1600 0.7849; neighbours 6 O at 1.93–2.13 Å
Fe ×1 at 0.1656 0.3358 0.2885; neighbours 6 O at 1.97–2.04 Å
O ×1 at 0.3257 0.1545 0.3983; neighbours 1 Mn at 1.93 Å, 1 Li at 1.93 Å, 1 Fe at 1.99 Å, 1 Cr at 1.99 Å
O ×1 at 0.5187 0.0383 0.6515; neighbours 1 Li at 1.87 Å, 2 Fe at 1.95 Å, 1 Cr at 1.95 Å
O ×1 at 0.6764 0.3468 0.8986; neighbours 1 Mn at 1.87 Å, 1 Li at 1.93 Å, 2 Fe at 1.96 Å
O ×1 at 0.9946 0.9838 0.6952; neighbours 1 Li at 1.75 Å, 1 Mn at 1.87 Å, 2 Fe at 1.92 Å
O ×1 at 0.9893 0.9843 0.1884; neighbours 1 Li at 1.73 Å, 2 Mn at 1.88 Å, 1 Fe at 1.97 Å
O ×1 at 0.8286 0.1541 0.3994; neighbours 1 Mn at 1.92 Å, 1 Li at 1.93 Å, 1 Cr at 1.99 Å, 1 Fe at 1.99 Å
O ×1 at 0.5298 0.4934 0.6591; neighbours 1 Mn at 1.87 Å, 1 Li at 1.94 Å, 1 Cr at 2.01 Å, 1 Fe at 2.04 Å
O ×1 at 0.9646 0.4905 0.6609; neighbours 1 Mn at 1.89 Å, 1 Li at 1.93 Å, 1 Cr at 2.01 Å, 1 Fe at 2.04 Å
O ×1 at 0.1758 0.3409 0.9143; neighbours 1 Cr at 1.79 Å, 1 Li at 1.96 Å, 2 Fe at 2.08–2.13 Å
O ×1 at 0.8372 0.6738 0.3924; neighbours 1 Li at 1.90 Å, 2 Mn at 1.94 Å, 1 Cr at 2.08 Å
O ×1 at 0.0384 0.5305 0.1574; neighbours 1 Mn at 1.89 Å, 1 Li at 1.90 Å, 1 Cr at 1.99 Å, 1 Fe at 2.03 Å
O ×1 at 0.4864 0.5341 0.1573; neighbours 1 Mn at 1.89 Å, 1 Li at 1.92 Å, 1 Cr at 1.97 Å, 1 Fe at 2.04 Å
O ×1 at 0.3418 0.6838 0.3930; neighbours 2 Mn at 1.89 Å, 1 Li at 1.96 Å, 1 Fe at 1.98 Å
O ×1 at 0.1688 0.8242 0.9062; neighbours 1 Cr at 1.88 Å, 1 Li at 1.91 Å, 1 Mn at 2.04 Å, 1 Fe at 2.07 Å
O ×1 at 0.4775 0.9596 0.1625; neighbours 2 Mn at 1.93 Å, 1 Li at 2.00 Å, 1 Cr at 2.06 Å
O ×1 at 0.6634 0.8204 0.9012; neighbours 1 Li at 1.89 Å, 1 Mn at 1.96 Å, 1 Cr at 1.98 Å, 1 Fe at 2.03 Å
Volume 267.3 Å³ per formula unit, formation energy -1286 kcal/mol